# Relaxed crystal structures (computed, ±0.05 eV/atom)

### MgDyAg
Space group P-62m (No. 189), 9 atoms in the conventional cell
Cell: a = 7.617 Å, c = 4.125 Å
Dy ×3; neighbours 5 Ag at 3.09–3.14 Å, 6 Mg at 3.32–3.43 Å, 6 Dy at 3.98–4.13 Å
Mg ×3; neighbours 4 Ag at 2.79–2.93 Å, 2 Mg at 3.25 Å, 6 Dy at 3.32–3.43 Å
Ag ×2; neighbours 3 Mg at 2.93 Å, 6 Dy at 3.09 Å
Ag ×1; neighbours 6 Mg at 2.79 Å, 3 Dy at 3.14 Å
Volume 69.1 Å³ per formula unit, formation energy -0.249 eV/atom

### Dy2OsAg
Space group Fm-3m (No. 225), 16 atoms in the conventional cell
Cell: a = 6.930 Å
Dy ×8; neighbours 4 Os at 3.00 Å, 4 Ag at 3.00 Å, 6 Dy at 3.46 Å
Ag ×4; neighbours 8 Dy at 3.00 Å, 6 Os at 3.46 Å
Os ×4; neighbours 8 Dy at 3.00 Å, 6 Ag at 3.46 Å
Volume 83.2 Å³ per formula unit, formation energy -0.244 eV/atom

### DyAgPb
Space group P-3m1 (No. 164), 6 atoms in the conventional cell
Cell: a = 4.788 Å, c = 7.584 Å
Dy ×2; neighbours 6 Pb at 3.16–3.92 Å, 6 Ag at 3.20–3.23 Å, 8 Dy at 3.28–4.79 Å
Ag ×2; neighbours 3 Ag at 2.77 Å, 1 Pb at 3.13 Å, 6 Dy at 3.20–3.23 Å
Pb ×2; neighbours 3 Pb at 3.04 Å, 1 Ag at 3.13 Å, 6 Dy at 3.16–3.92 Å
Volume 75.3 Å³ per formula unit, formation energy -0.246 eV/atom

---

# Relaxed crystal structure (±5 kJ/mol per atom)

### DyAgPb
Space group P6_3mc (No. 186), 6 atoms in the conventional cell
Cell: a = 4.716 Å, c = 7.367 Å
Dy ×2 at 0.0000 0.0000 0.5082; neighbours 6 Ag at 3.07–3.55 Å, 6 Pb at 3.16–3.42 Å, 8 Dy at 3.68–4.72 Å
Ag ×2 at 0.6667 0.3333 0.3170; neighbours 4 Pb at 2.80–3.02 Å, 6 Dy at 3.07–3.55 Å
Pb ×2 at 0.6667 0.3333 0.7263; neighbours 4 Ag at 2.80–3.02 Å, 6 Dy at 3.16–3.42 Å
Volume 70.9 Å³ per formula unit, formation energy -159 kJ/mol